Relaxed crystal structure (calculated, machine-learned potential, ±0.05 eV per atom)

Tb4Bi3
Space group I-43d (No. 220), 28 atoms in the conventional cell
Cell: a = 9.273 Å
Tb ×16 at 0.4262 0.9262 0.5738; neighbours 6 Bi at 3.12–3.31 Å, 11 Tb at 3.54–4.46 Å
Bi ×12 at 0.7500 0.1250 0.0000; neighbours 8 Tb at 3.12–3.31 Å
Volume 199.3 Å³ per formula unit, formation energy -6.91 eV per formula unit
Same arrangement of atoms: Sm4Sb3, Ce4Sb3, Nd4Bi3, La4Rh3

---

Crystal structures of NaBaTbBiO6 (±1.5 kcal/mol)

A) Pnnn, 144.8 Å³ per formula unit, energy above the lowest 0.0 kcal/mol
   Ba: 12 O at 2.70–3.27 Å
   Na: 4 to 8 O at 2.58–2.99 Å
   Tb: 6 O at 2.13–2.15 Å
   Bi: 6 O at 2.08 Å
   O: 1 Bi at 2.08 Å, 1 Tb at 2.13–2.15 Å, 1 Na at 2.58–2.99 Å, 2 Ba at 2.70–3.27 Å
B) F-43m, 147.3 Å³ per formula unit, energy above the lowest 2.4 kcal/mol
   Ba: 12 O at 2.96 Å
   Na: 12 O at 2.96 Å
   Tb: 6 O at 2.12 Å
   Bi: 6 O at 2.07 Å
   O: 1 Bi at 2.07 Å, 1 Tb at 2.12 Å, 2 Na at 2.96 Å, 2 Ba at 2.96 Å